Crystal structures (calculated, from a machine-learned potential, ±0.7 kcal/mol per atom)

AgInTe2
Space group P-4m2 (No. 115), 4 atoms in the conventional cell
Cell: a = 4.475 Å, c = 6.532 Å
In ×1 at 0.5000 0.5000 0.5000; neighbours 4 Te at 2.79 Å
Ag ×1 at 0.0000 0.0000 0.0000; neighbours 4 Te at 2.75 Å
Te ×2 at 0.0000 0.5000 0.2451; neighbours 2 Ag at 2.75 Å, 2 In at 2.79 Å
Volume 130.8 Å³ per formula unit, formation energy −30 kcal/mol
Same arrangement of atoms: Hg2SeS, AlBN2, B2AsP, ZnHgTe2

CoCu2SiS4
Space group I-42m (No. 121), 16 atoms in the conventional cell
Cell: a = 5.203 Å, c = 10.478 Å
Co ×2 at 0.5000 0.5000 0.5000; neighbours 4 S at 2.33 Å
Cu ×4 at 0.5000 0.0000 0.2500; neighbours 4 S at 2.29 Å
Si ×2 at 0.0000 0.0000 0.5000; neighbours 4 S at 2.14 Å
S ×8 at 0.7653 0.2347 0.3793; neighbours 1 Si at 2.14 Å, 2 Cu at 2.29 Å, 1 Co at 2.33 Å
Volume 141.8 Å³ per formula unit, formation energy −111 kcal/mol
Same arrangement of atoms: Cu2HgSiTe4, Cu2CdGeTe4, AgCd2InTe4, Cu2HgSnS4

K4MgV2O7
Space group P1 (No. 1), 14 atoms in the conventional cell
Cell: a = 5.797 Å, b = 6.308 Å, c = 7.167 Å, α = 79.09 °, β = 80.55 °, γ = 63.54 °
K ×1 at 0.5285 0.2256 0.6813; neighbours 6 O at 2.63–3.35 Å
K ×1 at 0.5489 0.7825 0.2413; neighbours 6 O at 2.55–2.88 Å
K ×1 at 0.1821 0.8694 0.6410; neighbours 7 O at 2.69–3.54 Å
K ×1 at 0.9615 0.0578 0.0902; neighbours 7 O at 2.53–3.29 Å
Mg ×1 at 0.9810 0.4925 0.4849; neighbours 4 O at 1.89–1.98 Å
V ×1 at 0.2289 0.4552 0.1244; neighbours 5 O at 1.68–2.24 Å
V ×1 at 0.7680 0.5952 0.8371; neighbours 4 O at 1.73–1.85 Å
O ×1 at 0.4526 0.1954 0.0555; neighbours 1 V at 1.68 Å, 4 K at 2.55–3.29 Å
O ×1 at 0.2456 0.5783 0.3373; neighbours 1 V at 1.87 Å, 1 Mg at 1.94 Å, 4 K at 2.55–3.12 Å
O ×1 at 0.4678 0.6318 0.9495; neighbours 2 V at 1.73–2.24 Å, 4 K at 2.64–3.35 Å
O ×1 at 0.7055 0.7716 0.5990; neighbours 1 V at 1.85 Å, 1 Mg at 1.98 Å, 4 K at 2.73–3.16 Å
O ×1 at 0.9812 0.3562 0.2712; neighbours 1 Mg at 1.89 Å, 1 V at 1.90 Å, 3 K at 2.53–3.54 Å
O ×1 at 0.9724 0.6748 0.9477; neighbours 2 V at 1.81–1.96 Å, 3 K at 2.69–2.88 Å
O ×1 at 0.9758 0.3137 0.7395; neighbours 1 V at 1.84 Å, 1 Mg at 1.96 Å, 4 K at 2.70–2.99 Å
Volume 229.5 Å³ per formula unit, formation energy −724 kcal/mol